Crystal structures (computed, ±1.2 kcal/mol per atom)

### MgSi7N10
Space group Pc (No. 7), 36 atoms in the conventional cell
Cell: a = 6.666 Å, b = 6.810 Å, c = 9.617 Å, β = 105.27 °
Mg ×2 at 0.9927 0.9354 0.6943; neighbours 4 N at 2.15–2.33 Å
Si ×2 at 0.5402 0.9789 0.8233; neighbours 4 N at 1.68–1.83 Å, 1 Si at 2.55 Å
Si ×2 at 0.3478 0.0222 0.0175; neighbours 4 N at 1.67–1.78 Å, 1 Si at 2.55 Å
Si ×2 at 0.1102 0.3983 0.0726; neighbours 4 N at 1.70–1.75 Å
Si ×2 at 0.6625 0.3607 0.9926; neighbours 4 N at 1.69–1.73 Å
Si ×2 at 0.8442 0.6174 0.8092; neighbours 4 N at 1.69–1.78 Å
Si ×2 at 0.2987 0.6193 0.8822; neighbours 4 N at 1.70–1.73 Å
Si ×2 at 0.4845 0.3675 0.6861; neighbours 4 N at 1.71–1.72 Å
N ×2 at 0.7482 0.8469 0.8121; neighbours 2 Si at 1.68 Å, 1 Mg at 2.30 Å
N ×2 at 0.5581 0.1324 0.9713; neighbours 3 Si at 1.69–1.75 Å
N ×2 at 0.3089 0.8711 0.8613; neighbours 3 Si at 1.73–1.83 Å, 1 Mg at 2.33 Å
N ×2 at 0.1492 0.1587 0.0375; neighbours 2 Si at 1.67–1.70 Å, 1 Mg at 2.15 Å
N ×2 at 0.2900 0.5066 0.7226; neighbours 3 Si at 1.70–1.74 Å
N ×2 at 0.4420 0.1204 0.6701; neighbours 3 Si at 1.71–1.74 Å
N ×2 at 0.8860 0.3784 0.1335; neighbours 3 Si at 1.73–1.78 Å, 1 Mg at 2.28 Å
N ×2 at 0.0775 0.5714 0.9357; neighbours 3 Si at 1.72–1.74 Å
N ×2 at 0.7011 0.4135 0.8253; neighbours 3 Si at 1.71–1.73 Å
N ×2 at 0.5006 0.5418 0.0221; neighbours 3 Si at 1.71 Å
Volume 210.6 Å³ per formula unit, formation energy -462 kcal/mol

---

### Er8CoIn3
Space group P6_3mc (No. 186), 24 atoms in the conventional cell
Cell: a = 10.213 Å, c = 6.814 Å
Er ×6 at 0.0651 0.5325 0.2927; neighbours 2 Co at 2.82–4.00 Å, 4 In at 3.21–3.73 Å, 10 Er at 3.26–4.11 Å
Er ×6 at 0.6451 0.8225 0.0010; neighbours 1 Co at 2.80 Å, 4 In at 3.03–3.66 Å, 11 Er at 3.26–4.63 Å
Er ×2 at 0.3333 0.6667 0.6782; neighbours 1 Co at 2.66 Å, 3 In at 3.16 Å, 9 Er at 3.53–3.61 Å
Er ×2 at 0.0000 0.0000 0.2789; neighbours 6 In at 3.33–3.38 Å, 8 Er at 3.41–3.67 Å
In ×6 at 0.6730 0.8365 0.5369; neighbours 11 Er at 3.03–3.73 Å
Co ×2 at 0.3333 0.6667 0.0692; neighbours 10 Er at 2.66–4.00 Å
Volume 307.8 Å³ per formula unit, formation energy -117 kcal/mol

---

### FeOF
Space group Pnma (No. 62), 12 atoms in the conventional cell
Cell: a = 9.499 Å, b = 3.024 Å, c = 4.883 Å
Fe ×4 at 0.8442 0.7500 0.4803; neighbours 3 O at 1.88–1.90 Å, 3 F at 2.06–2.11 Å
O ×4 at 0.7283 0.7500 0.1682; neighbours 3 Fe at 1.88–1.90 Å
F ×4 at 0.5308 0.7500 0.8041; neighbours 3 Fe at 2.06–2.11 Å
Volume 35.1 Å³ per formula unit, formation energy -144 kcal/mol

---

### Bi2Ta2O9
Space group C2 (No. 5), 26 atoms in the conventional cell
Cell: a = 5.458 Å, b = 5.448 Å, c = 12.394 Å, β = 101.74 °
Ta ×4 at 0.9316 0.9864 0.3434; neighbours 6 O at 1.88–2.11 Å
Bi ×4 at 0.6878 0.9739 0.8958; neighbours 6 O at 2.16–2.70 Å
O ×4 at 0.8078 0.0502 0.1729; neighbours 1 Ta at 2.11 Å, 2 Bi at 2.46–2.70 Å
O ×4 at 0.6787 0.2436 0.3074; neighbours 2 Ta at 1.95–2.00 Å
O ×2 at 0.5000 0.2660 0.0000; neighbours 4 Bi at 2.23–2.41 Å
O ×2 at 0.5000 0.7569 0.0000; neighbours 4 Bi at 2.16–2.46 Å
O ×4 at 0.6968 0.7310 0.3340; neighbours 2 Ta at 1.88–1.99 Å
O ×2 at 0.5000 0.5079 0.5000; neighbours 2 Ta at 1.90 Å
Volume 180.4 Å³ per formula unit, formation energy -576 kcal/mol

---

### Li6Ni7MnO16
Space group P1 (No. 1), 60 atoms in the conventional cell
Cell: a = 6.340 Å, b = 7.484 Å, c = 12.578 Å, α = 95.43 °, β = 99.28 °, γ = 114.05 °
Li ×1 at 0.3988 0.9589 0.0976; neighbours 6 O at 1.97–2.25 Å
Li ×1 at 0.2140 0.8115 0.2779; neighbours 6 O at 2.06–2.12 Å
Li ×1 at 0.0303 0.6737 0.4687; neighbours 6 O at 2.02–2.18 Å
Li ×1 at 0.9018 0.9373 0.5957; neighbours 6 O at 2.03–2.20 Å
Li ×1 at 0.3534 0.5437 0.1511; neighbours 6 O at 2.00–2.24 Å
Li ×1 at 0.5335 0.6848 0.9689; neighbours 6 O at 2.07–2.13 Å
Li ×1 at 0.1632 0.4254 0.3408; neighbours 6 O at 2.01–2.20 Å
Li ×1 at 0.8417 0.5728 0.6542; neighbours 6 O at 2.03–2.31 Å
Li ×1 at 0.6535 0.4455 0.8469; neighbours 6 O at 2.05–2.15 Å
Li ×1 at 0.1008 0.0707 0.4066; neighbours 6 O at 2.04–2.15 Å
Li ×1 at 0.7796 0.1862 0.7157; neighbours 6 O at 2.06–2.12 Å
Li ×1 at 0.5980 0.0582 0.9051; neighbours 6 O at 2.06–2.16 Å
Mn ×1 at 0.1874 0.1225 0.8142; neighbours 6 O at 1.89–1.93 Å
Mn ×1 at 0.6915 0.1266 0.3145; neighbours 6 O at 1.85–1.97 Å
Ni ×1 at 0.3194 0.8765 0.6888; neighbours 6 O at 1.85–2.12 Å
Ni ×1 at 0.1180 0.7462 0.8743; neighbours 6 O at 1.86–2.11 Å
Ni ×1 at 0.8167 0.8772 0.1884; neighbours 6 O at 1.85–2.10 Å
Ni ×1 at 0.6251 0.7503 0.3742; neighbours 6 O at 1.85–2.10 Å
Ni ×1 at 0.4386 0.6268 0.5627; neighbours 6 O at 1.88–2.11 Å
Ni ×1 at 0.2492 0.4979 0.7500; neighbours 6 O at 1.88–2.09 Å
Ni ×1 at 0.9369 0.6236 0.0628; neighbours 6 O at 1.86–2.08 Å
Ni ×1 at 0.0634 0.3764 0.9373; neighbours 6 O at 1.85–1.92 Å
Ni ×1 at 0.7469 0.4982 0.2497; neighbours 6 O at 1.87–2.07 Å
Ni ×1 at 0.5675 0.3769 0.4393; neighbours 6 O at 1.85–2.08 Å
Ni ×1 at 0.3687 0.2478 0.6237; neighbours 6 O at 1.86–2.15 Å
Ni ×1 at 0.8722 0.2495 0.1241; neighbours 6 O at 1.88–2.14 Å
Ni ×1 at 0.9971 0.0005 0.9987; neighbours 6 O at 1.88–2.11 Å
Ni ×1 at 0.4990 0.0016 0.4992; neighbours 6 O at 1.87–1.89 Å
O ×1 at 0.2284 0.9842 0.5469; neighbours 3 Ni at 1.87–2.12 Å, 3 Li at 2.09–2.18 Å
O ×1 at 0.0834 0.8849 0.1363; neighbours 3 Ni at 1.86–2.10 Å, 2 Li at 2.00–2.06 Å
O ×1 at 0.0427 0.8590 0.7345; neighbours 2 Ni at 1.89–2.09 Å, 1 Mn at 1.90 Å, 2 Li at 2.04–2.08 Å
O ×1 at 0.7278 0.9857 0.0483; neighbours 3 Ni at 1.88–2.10 Å, 3 Li at 2.07–2.21 Å
O ×1 at 0.5384 0.8624 0.2355; neighbours 1 Mn at 1.90 Å, 2 Ni at 1.91–2.10 Å, 3 Li at 2.10–2.24 Å
O ×1 at 0.5829 0.9047 0.6238; neighbours 3 Ni at 1.88–1.92 Å, 2 Li at 2.03–2.06 Å
O ×1 at 0.2127 0.6382 0.0142; neighbours 3 Ni at 1.87–2.11 Å, 3 Li at 2.10–2.25 Å
O ×1 at 0.3514 0.7386 0.4225; neighbours 3 Ni at 1.88–2.11 Å, 3 Li at 2.09–2.20 Å
O ×1 at 0.3865 0.7618 0.8257; neighbours 3 Ni at 1.86–2.06 Å, 2 Li at 2.11–2.13 Å
O ×1 at 0.0176 0.5124 0.2010; neighbours 3 Ni at 1.88–2.08 Å, 3 Li at 2.10–2.24 Å
O ×1 at 0.1722 0.6177 0.6137; neighbours 3 Ni at 1.85–2.09 Å, 2 Li at 2.06–2.14 Å
O ×1 at 0.8987 0.7664 0.3259; neighbours 3 Ni at 1.89–2.07 Å, 3 Li at 2.09–2.15 Å
O ×1 at 0.6700 0.6173 0.1148; neighbours 3 Ni at 1.85–2.07 Å, 2 Li at 2.00–2.10 Å
O ×1 at 0.7125 0.6465 0.5150; neighbours 3 Ni at 1.88–2.08 Å, 3 Li at 2.03–2.12 Å
O ×1 at 0.8555 0.7313 0.9303; neighbours 3 Ni at 1.88–2.00 Å, 2 Li at 2.06–2.07 Å
O ×1 at 0.4831 0.4894 0.3017; neighbours 3 Ni at 1.85–2.08 Å, 2 Li at 2.04–2.08 Å
O ×1 at 0.5162 0.5080 0.6990; neighbours 3 Ni at 1.86–2.08 Å, 2 Li at 2.10 Å
O ×1 at 0.3002 0.3624 0.4858; neighbours 3 Ni at 1.85–2.07 Å, 2 Li at 2.07 Å
O ×1 at 0.1305 0.2751 0.0616; neighbours 3 Ni at 1.86–1.90 Å, 1 Li at 2.01 Å
O ×1 at 0.3340 0.3889 0.8877; neighbours 1 Mn at 1.89 Å, 2 Ni at 1.89–2.07 Å, 2 Li at 2.05–2.10 Å
O ×1 at 0.1048 0.2210 0.6863; neighbours 2 Ni at 1.91 Å, 1 Mn at 1.92 Å, 2 Li at 2.07 Å
O ×1 at 0.8349 0.3916 0.3873; neighbours 1 Mn at 1.87 Å, 2 Ni at 1.88–2.06 Å, 2 Li at 2.02–2.18 Å
O ×1 at 0.9806 0.4734 0.8084; neighbours 3 Ni at 1.90–1.92 Å, 3 Li at 2.10–2.31 Å
O ×1 at 0.6118 0.2218 0.1870; neighbours 2 Ni at 1.89–1.91 Å, 1 Mn at 1.89 Å, 1 Li at 1.97 Å
O ×1 at 0.7957 0.3622 0.9838; neighbours 3 Ni at 1.85–2.10 Å, 2 Li at 2.08–2.14 Å
O ×1 at 0.6397 0.2629 0.5774; neighbours 3 Ni at 1.87–2.07 Å, 2 Li at 2.06–2.17 Å
O ×1 at 0.4186 0.0987 0.3739; neighbours 2 Ni at 1.88–1.93 Å, 1 Mn at 1.94 Å, 2 Li at 2.05–2.12 Å
O ×1 at 0.4629 0.1396 0.7678; neighbours 2 Ni at 1.89–2.15 Å, 1 Mn at 1.89 Å, 3 Li at 2.06–2.15 Å
O ×1 at 0.2620 0.0162 0.9417; neighbours 2 Ni at 1.89 Å, 1 Mn at 1.93 Å, 2 Li at 2.16 Å
O ×1 at 0.9597 0.1407 0.2682; neighbours 1 Mn at 1.85 Å, 2 Ni at 1.90–2.14 Å, 2 Li at 2.01–2.04 Å
O ×1 at 0.7656 0.0178 0.4443; neighbours 2 Ni at 1.88 Å, 1 Mn at 1.97 Å, 2 Li at 2.14–2.20 Å
O ×1 at 0.9151 0.1169 0.8600; neighbours 2 Ni at 1.86–2.11 Å, 1 Mn at 1.89 Å, 2 Li at 2.06–2.08 Å
Volume 264.6 Å³ per formula unit, formation energy -1046 kcal/mol

---

### V9PO25
Space group P1 (No. 1), 35 atoms in the conventional cell
Cell: a = 3.642 Å, b = 10.515 Å, c = 10.803 Å, α = 89.23 °, β = 80.37 °, γ = 80.17 °
V ×1 at 0.9477 0.0102 0.9751; neighbours 6 O at 1.63–2.31 Å
V ×1 at 0.8074 0.3313 0.0960; neighbours 6 O at 1.63–2.29 Å
V ×1 at 0.6683 0.2061 0.4374; neighbours 6 O at 1.59–2.45 Å
V ×1 at 0.0804 0.5449 0.2263; neighbours 6 O at 1.64–2.08 Å
V ×1 at 0.1455 0.1120 0.6536; neighbours 6 O at 1.64–2.18 Å
V ×1 at 0.9290 0.8882 0.3193; neighbours 6 O at 1.61–2.29 Å
V ×1 at 0.8541 0.4565 0.7767; neighbours 6 O at 1.62–2.11 Å
V ×1 at 0.3725 0.7766 0.5526; neighbours 6 O at 1.60–2.31 Å
V ×1 at 0.2350 0.6704 0.9069; neighbours 6 O at 1.64–2.35 Å
P ×1 at 0.2536 0.4947 0.5008; neighbours 4 O at 1.51–1.54 Å
O ×1 at 0.4998 0.0006 0.0028; neighbours 2 V at 1.63–2.07 Å
O ×1 at 0.8949 0.1716 0.0639; neighbours 2 V at 1.68–1.93 Å
O ×1 at 0.7534 0.0407 0.4055; neighbours 2 V at 1.74–1.83 Å
O ×1 at 0.2603 0.3632 0.1411; neighbours 3 V at 1.88–2.08 Å
O ×1 at 0.7240 0.2633 0.2997; neighbours 2 V at 1.59–2.29 Å
O ×1 at 0.1957 0.6050 0.0460; neighbours 2 V at 1.64–2.04 Å
O ×1 at 0.6530 0.5125 0.2011; neighbours 3 V at 1.71–2.17 Å
O ×1 at 0.1327 0.1975 0.4968; neighbours 3 V at 1.89–1.97 Å
O ×1 at 0.5808 0.1394 0.6567; neighbours 3 V at 1.66–2.45 Å
O ×1 at 0.0949 0.4683 0.3815; neighbours 1 P at 1.54 Å, 1 V at 1.86 Å
O ×1 at 0.0202 0.0669 0.8305; neighbours 2 V at 1.66–1.96 Å
O ×1 at 0.5228 0.3752 0.5265; neighbours 1 P at 1.51 Å, 1 V at 1.98 Å
O ×1 at 0.9958 0.6963 0.2721; neighbours 2 V at 1.64–2.05 Å
O ×1 at 0.9575 0.3059 0.7351; neighbours 2 V at 1.62–2.18 Å
O ×1 at 0.4303 0.6167 0.4722; neighbours 1 P at 1.54 Å, 1 V at 1.87 Å
O ×1 at 0.9639 0.9343 0.1757; neighbours 2 V at 1.61–2.31 Å
O ×1 at 0.9505 0.5283 0.6189; neighbours 1 P at 1.54 Å, 1 V at 1.86 Å
O ×1 at 0.3822 0.8626 0.3547; neighbours 3 V at 1.73–2.31 Å
O ×1 at 0.8350 0.7993 0.5143; neighbours 3 V at 1.72–2.29 Å
O ×1 at 0.3633 0.4917 0.8029; neighbours 3 V at 1.74–2.14 Å
O ×1 at 0.8389 0.3989 0.9586; neighbours 2 V at 1.63–2.04 Å
O ×1 at 0.3116 0.7359 0.6966; neighbours 2 V at 1.60–2.35 Å
O ×1 at 0.7646 0.6409 0.8624; neighbours 3 V at 1.88–2.11 Å
O ×1 at 0.2011 0.9632 0.6022; neighbours 2 V at 1.64–2.01 Å
O ×1 at 0.1290 0.8309 0.9373; neighbours 2 V at 1.69–1.91 Å
Volume 401.8 Å³ per formula unit, formation energy -1858 kcal/mol


Crystal structure (±0.03 eV/atom)

### Er2P4O13
Space group C2/c (No. 15), 76 atoms in the conventional cell
Cell: a = 11.706 Å, b = 6.698 Å, c = 12.798 Å, β = 106.73 °
Er ×8 at 0.3102 0.9972 0.9513
P ×8 at 0.0100 0.8433 0.8659
P ×8 at 0.2393 0.9888 0.6620
O ×8 at 0.0043 0.6722 0.9417
O ×8 at 0.1113 0.9833 0.8992
O ×8 at 0.1022 0.9810 0.6566
O ×8 at 0.2525 0.1725 0.5969
O ×8 at 0.3085 0.9930 0.7796
O ×8 at 0.2649 0.8147 0.5966
O ×4 at 0.0000 0.7463 0.7500
Volume 240.3 Å³ per formula unit, formation energy -3.008 eV/atom